Crystal structures of MgFe3O3F3 (computed, machine-learned potential, ±7 meV/atom)

1) P1, 109.1 Å³ per formula unit, relative energy 2 meV/atom; a = 5.181 Å, b = 5.217 Å, c = 5.509 Å, α = 61.9 °, β = 62.6 °, γ = 60.4 °
   Mg: 3 F at 2.00 Å, 3 O at 2.08–2.11 Å
   Fe: 3 O at 1.87–2.12 Å, 3 F at 2.05–2.46 Å
   O: 3 Fe at 1.87–2.12 Å, 1 Mg at 2.08–2.11 Å
   F: 1 Mg at 2.00 Å, 3 Fe at 2.05–2.46 Å
2) P1, 121.4 Å³ per formula unit, relative energy 16 meV/atom; a = 5.229 Å, b = 5.241 Å, c = 5.864 Å, α = 89.7 °, β = 64.7 °, γ = 60.1 °
   Mg: 3 F at 1.95 Å, 3 O at 2.12–2.16 Å
   Fe: 3 O at 1.89–2.13 Å, 0 to 3 F at 2.05–2.21 Å
   O: 3 Fe at 1.89–2.13 Å, 1 Mg at 2.12–2.16 Å
   F: 1 Mg at 1.95 Å, 2 Fe at 2.05–2.21 Å
3) P1, 110.3 Å³ per formula unit, relative energy 0 meV/atom; a = 5.183 Å, b = 5.204 Å, c = 5.549 Å, α = 91.0 °, β = 116.8 °, γ = 119.7 °
   Mg: 3 F at 1.98–2.00 Å, 3 O at 2.08–2.12 Å
   Fe: 3 O at 1.88–2.13 Å, 0 to 3 F at 2.06–2.24 Å
   O: 3 Fe at 1.88–2.13 Å, 1 Mg at 2.08–2.12 Å
   F: 1 Mg at 1.98–2.00 Å, 2 Fe at 2.06–2.24 Å

---

Crystal structures of MgFe3P3O12 (±3 kcal/mol)

a) P1, 245.9 Å³ per formula unit, relative energy 25.5 kcal/mol
   Mg: 6 O at 1.97–2.25 Å
   Fe: 5 O at 1.88–2.26 Å
   P: 4 O at 1.50–1.57 Å
   O: 1 P at 1.50–1.57 Å, 1 to 2 Fe at 1.88–2.26 Å, 0 to 1 Mg at 1.97–2.25 Å
b) P1, 258.7 Å³ per formula unit, relative energy 13.4 kcal/mol
   Mg: 5 O at 1.94–2.10 Å
   Fe: 4 to 5 O at 1.82–2.14 Å
   P: 4 O at 1.49–1.57 Å
   O: 1 P at 1.49–1.57 Å, 1 to 2 Fe at 1.82–2.14 Å, 0 to 1 Mg at 1.94–2.10 Å
c) P1, 218.8 Å³ per formula unit, relative energy 0.0 kcal/mol
   Mg: 6 O at 1.98–2.21 Å
   Fe: 4 to 6 O at 1.90–2.20 Å
   P: 4 O at 1.51–1.56 Å
   O: 1 P at 1.51–1.56 Å, 1 to 2 Fe at 1.90–2.20 Å, 0 to 1 Mg at 1.98–2.21 Å

---

Crystal structures of MgFe3PO7 (±7 meV/atom)

1) P1, 137.8 Å³ per formula unit, energy above the lowest 0 meV/atom; a = 5.170 Å, b = 5.320 Å, c = 5.506 Å, α = 106.8 °, β = 101.2 °, γ = 100.0 °
   Mg: 6 O at 2.01–2.56 Å
   Fe: 5 to 6 O at 1.89–2.49 Å
   P: 4 O at 1.52–1.55 Å
   O: 0 to 1 P at 1.52–1.55 Å, 0 to 1 Mg at 2.01–2.56 Å, 1 to 3 Fe at 1.89–2.49 Å

2) Cm, 140.9 Å³ per formula unit, energy above the lowest 3 meV/atom; a = 6.522 Å, b = 8.408 Å, c = 5.323 Å, β = 105.1 °
   Mg: 6 O at 1.98–2.50 Å
   Fe: 5 O at 1.86–2.28 Å
   P: 4 O at 1.53–1.54 Å
   O: 0 to 1 P at 1.53–1.54 Å, 0 to 1 Mg at 1.98–2.50 Å, 1 to 3 Fe at 1.86–2.28 Å

---

Crystal structures of MgFe3Ti4O12

a) P1, 205.8 Å³ per formula unit, energy above the lowest 0 meV/atom; a = 6.415 Å, b = 6.438 Å, c = 6.458 Å, α = 109.9 °, β = 108.2 °, γ = 110.1 °
   Mg: 5 O at 2.06–2.45 Å
   Ti: 6 O at 1.79–2.19 Å
   Fe: 6 O at 2.02–2.53 Å
   O: 2 Ti at 1.79–2.19 Å, 0 to 1 Mg at 2.06–2.45 Å, 1 to 2 Fe at 2.02–2.53 Å

b) P1, 215.6 Å³ per formula unit, energy above the lowest 141 meV/atom; a = 6.442 Å, b = 6.442 Å, c = 6.648 Å, α = 107.9 °, β = 110.4 °, γ = 108.8 °
   Mg: 5 O at 1.95–2.08 Å
   Ti: 6 O at 1.77–2.56 Å, 1 Fe at 2.66–2.73 Å
   Fe: 6 to 7 O at 2.01–2.56 Å, 0 to 4 Ti at 2.66–2.73 Å
   O: 2 Ti at 1.77–2.56 Å, 1 to 2 Fe at 2.01–2.56 Å, 0 to 1 Mg at 1.95–2.08 Å

---

Crystal structures of MgFe4O4F4 (±8 kJ/mol)

1) P1, 146.5 Å³ per formula unit, relative energy 151.2 kJ/mol; a = 5.299 Å, b = 5.597 Å, c = 5.913 Å, α = 115.3 °, β = 109.0 °, γ = 92.2 °
   Mg: 4 F at 1.87–2.01 Å, 1 O at 2.01 Å
   Fe: 3 to 4 O at 1.83–2.25 Å, 1 to 2 F at 2.00–2.17 Å, 0 to 1 Fe at 2.67 Å
   O: 3 to 4 Fe at 1.83–2.25 Å, 0 to 1 Mg at 2.01 Å
   F: 1 Mg at 1.87–2.01 Å, 1 to 2 Fe at 2.00–2.17 Å

2) Pm, 160.3 Å³ per formula unit, relative energy 19.2 kJ/mol; a = 6.086 Å, b = 3.164 Å, c = 8.328 Å, β = 90.1 °
   Mg: 1 O at 2.01 Å, 5 F at 2.01 Å
   Fe: 3 O at 1.81–2.10 Å, 1 to 3 F at 1.95–2.43 Å
   O: 3 Fe at 1.81–2.10 Å, 0 to 1 Mg at 2.01 Å
   F: 0 to 2 Mg at 2.01 Å, 1 to 3 Fe at 1.95–2.43 Å

3) P1, 160.4 Å³ per formula unit, relative energy 22.4 kJ/mol; a = 5.610 Å, b = 5.650 Å, c = 5.772 Å, α = 61.6 °, β = 86.3 °, γ = 85.8 °
   Mg: 4 F at 1.95–1.99 Å, 2 O at 2.06–2.08 Å
   Fe: 3 O at 1.83–2.12 Å, 2 F at 1.99–2.21 Å
   O: 3 Fe at 1.83–2.12 Å, 0 to 1 Mg at 2.06–2.08 Å
   F: 1 Mg at 1.95–1.99 Å, 2 Fe at 1.99–2.21 Å

4) P1, 147.2 Å³ per formula unit, relative energy 0.0 kJ/mol; a = 3.059 Å, b = 5.143 Å, c = 9.495 Å, α = 80.3 °, β = 88.9 °, γ = 89.7 °
   Mg: 3 F at 1.94–2.00 Å, 3 O at 1.97–2.20 Å
   Fe: 2 to 4 O at 1.85–2.16 Å, 0 to 4 F at 2.02–2.29 Å
   O: 3 Fe at 1.85–2.16 Å, 0 to 2 Mg at 1.97–2.20 Å
   F: 1 to 3 Fe at 2.02–2.29 Å, 0 to 2 Mg at 1.94–2.00 Å

5) P2/m, 142.8 Å³ per formula unit, relative energy 73.8 kJ/mol; a = 5.000 Å, b = 3.012 Å, c = 9.502 Å, β = 93.4 °
   Mg: 2 F at 1.90 Å, 4 O at 2.09 Å
   Fe: 2 to 4 O at 1.86–2.09 Å, 2 to 4 F at 2.00–2.36 Å
   O: 3 Fe at 1.86–2.09 Å, 0 to 2 Mg at 2.09 Å
   F: 3 Fe at 2.00–2.36 Å, 0 to 1 Mg at 1.90 Å

6) P1, 145.5 Å³ per formula unit, relative energy 66.8 kJ/mol; a = 5.356 Å, b = 5.479 Å, c = 5.814 Å, α = 104.7 °, β = 91.0 °, γ = 116.8 °
   Mg: 3 F at 1.94–2.06 Å, 3 O at 2.00–2.21 Å
   Fe: 3 to 4 O at 1.93–2.21 Å, 2 to 3 F at 2.00–2.41 Å
   O: 3 to 4 Fe at 1.93–2.21 Å, 0 to 1 Mg at 2.00–2.21 Å
   F: 0 to 1 Mg at 1.94–2.06 Å, 2 to 3 Fe at 2.00–2.41 Å

---

Crystal structures of MgFe4O6 (±7 kJ/mol)

A) Cmc2_1, 108.3 Å³ per formula unit, energy above the lowest 0.0 kJ/mol; a = 2.885 Å, b = 9.858 Å, c = 15.224 Å
   Mg: 6 O at 2.06–2.26 Å
   Fe: 6 O at 1.90–2.42 Å
   O: 2 to 6 Fe at 1.90–2.42 Å, 0 to 2 Mg at 2.06–2.26 Å
B) R3, 111.2 Å³ per formula unit, energy above the lowest 11.9 kJ/mol; a = 5.137 Å, c = 14.597 Å
   Mg: 6 O at 2.00–2.25 Å
   Fe: 6 O at 1.96–2.18 Å, 0 to 2 Fe at 2.47–2.49 Å
   O: 1 Mg at 2.00–2.25 Å, 4 Fe at 1.96–2.18 Å
C) R-3, 110.6 Å³ per formula unit, energy above the lowest 31.8 kJ/mol; a = 5.103 Å, c = 14.717 Å
   Mg: 6 O at 2.03 Å
   Fe: 6 O at 1.95–2.21 Å
   O: 4 Fe at 1.95–2.21 Å, 1 Mg at 2.03 Å